## Relaxed crystal structures (computed, ±5 kJ/mol per atom)

### BiCO3
Space group R-3m (No. 166), 30 atoms in the conventional cell
Cell: a = 5.042 Å, c = 17.928 Å
Bi ×6 at 0.3333 0.6667 0.5807; neighbours 6 O at 2.53 Å
C ×6 at 0.0000 0.0000 0.5842; neighbours 3 O at 1.28 Å
O ×18 at 0.8533 0.1467 0.5838; neighbours 1 C at 1.28 Å, 2 Bi at 2.53 Å
Volume 65.8 Å³ per formula unit, formation energy -628 kJ/mol

---

### KNaW2O5
Space group P1 (No. 1), 144 atoms in the conventional cell
Cell: a = 10.981 Å, b = 11.012 Å, c = 17.221 Å, α = 108.60 °, β = 108.36 °, γ = 90.41 °
K: neighbours 9 to 11 O at 2.51–3.48 Å
Na: neighbours 6 to 10 O at 2.25–3.04 Å
W: neighbours 3 to 6 O at 1.76–2.49 Å, 0 to 2 W at 2.43–2.59 Å
O: neighbours 1 to 3 W at 1.76–2.49 Å, 0 to 4 Na at 2.25–3.04 Å, 0 to 4 K at 2.51–3.48 Å
Volume 116.2 Å³ per formula unit, formation energy -1673 kJ/mol

---

### K
Space group C2 (No. 5), 10 atoms in the conventional cell
Cell: a = 6.581 Å, b = 6.476 Å, c = 16.775 Å, β = 101.12 °
K ×4 at 0.6035 0.1981 0.6999; neighbours 12 K at 4.60–4.68 Å
K ×2 at 0.0000 0.2012 0.5000; neighbours 12 K at 4.60–4.68 Å
K ×4 at 0.7014 0.6976 0.9000; neighbours 12 K at 4.62–4.66 Å
Volume 70.1 Å³ per formula unit, formation energy 0 kJ/mol

---

### Nb2SiSb2
Space group C2/m (No. 12), 10 atoms in the conventional cell
Cell: a = 4.873 Å, b = 3.695 Å, c = 11.421 Å, β = 95.56 °
Nb ×4 at 0.5356 0.5000 0.6546; neighbours 4 Si at 2.55–3.01 Å, 3 Sb at 2.88–2.97 Å, 7 Nb at 3.06–3.70 Å
Si ×2 at 0.0000 0.5000 0.5000; neighbours 8 Nb at 2.55–3.01 Å
Sb ×4 at 0.7916 0.5000 0.1489; neighbours 3 Nb at 2.88–2.97 Å, 4 Sb at 3.06 Å
Volume 102.3 Å³ per formula unit, formation energy -85 kJ/mol

---

### Li3Cr3FeO8
Space group P1 (No. 1), 30 atoms in the conventional cell
Cell: a = 5.079 Å, b = 7.651 Å, c = 7.694 Å, α = 94.09 °, β = 109.23 °, γ = 96.29 °
Li ×1 at 0.9941 0.0003 0.9908; neighbours 6 O at 2.06–2.23 Å
Li ×1 at 0.8853 0.6256 0.8863; neighbours 6 O at 2.09–2.21 Å
Li ×1 at 0.4905 0.5040 0.4927; neighbours 6 O at 2.06–2.26 Å
Li ×1 at 0.7588 0.2407 0.7536; neighbours 6 O at 2.05–2.21 Å
Li ×1 at 0.3797 0.1254 0.3735; neighbours 6 O at 2.10–2.18 Å
Li ×1 at 0.2531 0.7521 0.2565; neighbours 6 O at 2.06–2.21 Å
Cr ×1 at 0.4474 0.8139 0.9374; neighbours 6 O at 1.95–2.01 Å
Cr ×1 at 0.3099 0.4371 0.8136; neighbours 6 O at 1.86–2.00 Å
Cr ×1 at 0.9456 0.3119 0.4299; neighbours 6 O at 1.86–2.01 Å
Cr ×1 at 0.5582 0.1909 0.0633; neighbours 6 O at 1.95–2.01 Å
Cr ×1 at 0.6832 0.5601 0.1854; neighbours 6 O at 1.95–2.01 Å
Cr ×1 at 0.8021 0.9368 0.3147; neighbours 6 O at 1.95–2.01 Å
Fe ×1 at 0.1987 0.0577 0.6853; neighbours 6 O at 1.97–2.08 Å
Fe ×1 at 0.0495 0.6943 0.5655; neighbours 6 O at 1.95–2.09 Å
O ×1 at 0.5840 0.0372 0.8578; neighbours 2 Cr at 1.95–1.99 Å, 1 Fe at 2.00 Å, 2 Li at 2.05 Å
O ×1 at 0.6759 0.4068 0.9638; neighbours 3 Cr at 1.89–1.99 Å, 2 Li at 2.11–2.16 Å
O ×1 at 0.4426 0.6397 0.7297; neighbours 2 Cr at 1.86–2.00 Å, 1 Fe at 2.09 Å, 2 Li at 2.13–2.19 Å
O ×1 at 0.3271 0.2865 0.5950; neighbours 2 Cr at 1.98–2.00 Å, 1 Fe at 2.05 Å, 3 Li at 2.10–2.21 Å
O ×1 at 0.1830 0.9045 0.4645; neighbours 1 Cr at 1.95 Å, 2 Fe at 1.97–1.98 Å, 2 Li at 2.06–2.15 Å
O ×1 at 0.0648 0.5242 0.3554; neighbours 2 Cr at 1.86–2.01 Å, 1 Fe at 2.03 Å, 2 Li at 2.10–2.20 Å
O ×1 at 0.9429 0.1573 0.2306; neighbours 3 Cr at 1.86–2.01 Å, 2 Li at 2.18–2.23 Å
O ×1 at 0.1798 0.2237 0.8944; neighbours 2 Cr at 1.92–1.99 Å, 1 Fe at 2.01 Å, 2 Li at 2.08–2.16 Å
O ×1 at 0.8262 0.7799 0.1016; neighbours 3 Cr at 1.98–2.01 Å, 3 Li at 2.09–2.16 Å
O ×1 at 0.9324 0.4587 0.6539; neighbours 2 Cr at 1.94–2.01 Å, 1 Fe at 2.07 Å, 3 Li at 2.11–2.26 Å
O ×1 at 0.8069 0.1108 0.5215; neighbours 2 Cr at 1.90–1.99 Å, 1 Fe at 2.08 Å, 2 Li at 2.08–2.11 Å
O ×1 at 0.0654 0.8436 0.7856; neighbours 2 Fe at 1.95–2.00 Å, 1 Cr at 1.95 Å, 2 Li at 2.07–2.13 Å
O ×1 at 0.5686 0.3447 0.2836; neighbours 3 Cr at 1.93–1.98 Å, 2 Li at 2.11 Å
O ×1 at 0.6651 0.7134 0.3935; neighbours 2 Cr at 1.95–1.98 Å, 1 Fe at 1.99 Å, 2 Li at 2.06 Å
O ×1 at 0.4236 0.9716 0.1500; neighbours 3 Cr at 1.98–2.01 Å, 3 Li at 2.10–2.17 Å
O ×1 at 0.3055 0.5966 0.0204; neighbours 3 Cr at 1.94–1.98 Å, 2 Li at 2.09–2.21 Å
Volume 139.4 Å³ per formula unit, formation energy -3148 kJ/mol

---

### BaZrF6
Space group P2_1/c (No. 14), 32 atoms in the conventional cell
Cell: a = 6.451 Å, b = 9.460 Å, c = 9.129 Å, β = 127.10 °
Ba ×4 at 0.9119 0.3190 0.1384; neighbours 14 F at 2.64–3.52 Å
Zr ×4 at 0.3790 0.4641 0.6357; neighbours 8 F at 1.99–2.63 Å
F ×4 at 0.4258 0.1052 0.3601; neighbours 1 Zr at 1.99 Å, 3 Ba at 2.68–3.48 Å
F ×4 at 0.4843 0.1226 0.9708; neighbours 2 Zr at 2.15–2.24 Å, 2 Ba at 2.88–3.10 Å
F ×4 at 0.9548 0.4683 0.6148; neighbours 2 Zr at 2.08–2.63 Å, 2 Ba at 2.74 Å
F ×4 at 0.6622 0.1554 0.7881; neighbours 1 Zr at 2.01 Å, 2 Ba at 2.68–3.00 Å
F ×4 at 0.1800 0.2190 0.0289; neighbours 1 Zr at 2.02 Å, 2 Ba at 2.64–2.90 Å
F ×4 at 0.7726 0.4598 0.8222; neighbours 1 Zr at 2.03 Å, 3 Ba at 2.79–3.52 Å
Volume 111.1 Å³ per formula unit, formation energy -3185 kJ/mol